Relaxed crystal structures (computed, ±3 kJ/mol per atom)

### Li7TaO6
Space group R3 (No. 146), 42 atoms in the conventional cell
Cell: a = 5.504 Å, c = 14.523 Å
Li ×9 at 0.2770 0.9491 0.4493; neighbours 4 O at 1.85–2.01 Å
Li ×9 at 0.6838 0.0636 0.5513; neighbours 4 O at 1.93–1.98 Å
Li ×3 at 0.0000 0.0000 0.6540; neighbours 6 O at 2.07–2.37 Å
Ta ×3 at 0.6667 0.3333 0.3348; neighbours 6 O at 1.98–2.02 Å
O ×9 at 0.6458 0.7014 0.5860; neighbours 5 Li at 1.93–2.07 Å, 1 Ta at 2.02 Å
O ×9 at 0.9609 0.6179 0.4154; neighbours 5 Li at 1.85–2.37 Å, 1 Ta at 1.98 Å
Volume 127.0 Å³ per formula unit, formation energy -3289 kJ/mol
Same arrangement of atoms: Li7NbO6, Li7FeO6, Li7BiO6, Li7SbO6

### Li2Ta2W2O13
Space group P1 (No. 1), 19 atoms in the conventional cell
Cell: a = 7.303 Å, b = 7.305 Å, c = 7.330 Å, α = 119.00 °, β = 119.75 °, γ = 90.81 °
Li ×1 at 0.2657 0.1215 0.6236; neighbours 3 O at 1.92–2.01 Å
Li ×1 at 0.5107 0.6125 0.3418; neighbours 3 O at 1.91–2.01 Å
Ta ×1 at 0.8755 0.1064 0.7227; neighbours 6 O at 1.89–2.07 Å
Ta ×1 at 0.3834 0.1478 0.2714; neighbours 6 O at 1.90–2.07 Å
W ×1 at 0.8914 0.6514 0.8019; neighbours 6 O at 1.76–2.19 Å
W ×1 at 0.8689 0.1702 0.2577; neighbours 6 O at 1.76–2.18 Å
O ×1 at 0.5718 0.4494 0.4991; neighbours 1 Ta at 1.90 Å, 1 Li at 1.94 Å, 1 W at 2.03 Å
O ×1 at 0.9289 0.4358 0.8599; neighbours 1 W at 1.81 Å, 1 Ta at 2.05 Å
O ×1 at 0.9372 0.4476 0.4992; neighbours 2 W at 1.76–2.19 Å
O ×1 at 0.9503 0.0739 0.4980; neighbours 1 Ta at 1.89 Å, 1 Li at 1.96 Å, 1 W at 2.03 Å
O ×1 at 0.5766 0.0734 0.1366; neighbours 1 W at 1.82 Å, 1 Ta at 2.04 Å
O ×1 at 0.5586 0.0575 0.4976; neighbours 2 Ta at 1.95 Å
O ×1 at 0.1821 0.8175 0.9968; neighbours 1 W at 1.80 Å, 1 Ta at 2.07 Å
O ×1 at 0.8089 0.8073 0.6254; neighbours 1 Ta at 1.91 Å, 1 Li at 1.91 Å, 1 W at 2.00 Å
O ×1 at 0.8196 0.8217 0.0089; neighbours 2 W at 1.76–2.18 Å
O ×1 at 0.8268 0.1919 0.0057; neighbours 1 W at 1.80 Å, 1 Ta at 2.07 Å
O ×1 at 0.1832 0.1842 0.3729; neighbours 1 Ta at 1.91 Å, 1 Li at 1.92 Å, 1 W at 1.99 Å
O ×1 at 0.1944 0.1923 0.9965; neighbours 2 Ta at 1.99 Å
O ×1 at 0.4159 0.3876 0.9842; neighbours 2 Li at 2.01 Å
Volume 279.8 Å³ per formula unit, formation energy -4210 kJ/mol

### Li8TbO6
Space group R-3 (No. 148), 45 atoms in the conventional cell
Cell: a = 5.500 Å, c = 15.601 Å
Li ×6 at 0.0000 0.0000 0.3477; neighbours 6 O at 2.13–2.46 Å
Li ×18 at 0.3527 0.3113 0.5438; neighbours 4 O at 1.87–2.01 Å
Tb ×3 at 0.6667 0.3333 0.3333; neighbours 6 O at 2.16 Å
O ×18 at 0.3212 0.9756 0.5836; neighbours 6 Li at 1.87–2.46 Å, 1 Tb at 2.16 Å
Volume 136.2 Å³ per formula unit, formation energy -3398 kJ/mol
Same arrangement of atoms: Li8TeO6, Li8PtO6, Li8SnO6, Li8ZrO6

### LiTbO2
Space group Pnma (No. 62), 16 atoms in the conventional cell
Cell: a = 11.220 Å, b = 3.398 Å, c = 5.266 Å
Li ×4 at 0.0661 0.7500 0.0950; neighbours 4 O at 1.89–2.17 Å
Tb ×4 at 0.8599 0.7500 0.4545; neighbours 6 O at 2.22–2.41 Å
O ×4 at 0.2037 0.7500 0.3031; neighbours 1 Li at 1.89 Å, 3 Tb at 2.22–2.24 Å
O ×4 at 0.5265 0.7500 0.7572; neighbours 3 Li at 1.91–2.17 Å, 3 Tb at 2.36–2.41 Å
Volume 50.2 Å³ per formula unit, formation energy -1230 kJ/mol